Relaxed crystal structures (computed, from a machine-learned potential, ±5 kJ/mol per atom)

### Mn2Au
Space group I4/mmm (No. 139), 6 atoms in the conventional cell
Cell: a = 2.927 Å, c = 11.031 Å
Mn ×4 at 0.5000 0.5000 0.1664
Au ×2 at 0.5000 0.5000 0.5000
Volume 47.3 Å³ per formula unit, formation energy -21 kJ/mol

### Mn9Au31
Space group P4/m (No. 83), 40 atoms in the conventional cell
Cell: a = 12.817 Å, c = 4.004 Å
Mn ×4 at 0.1513 0.4499 0.5000
Mn ×4 at 0.2020 0.1015 0.0000
Mn ×1 at 0.5000 0.5000 0.0000
Au ×4 at 0.1981 0.5992 0.0000
Au ×4 at 0.9006 0.6998 0.0000
Au ×4 at 0.5491 0.6494 0.5000
Au ×4 at 0.7525 0.7511 0.5000
Au ×4 at 0.6500 0.9506 0.5000
Au ×4 at 0.9512 0.8509 0.5000
Au ×4 at 0.2992 0.4011 0.0000
Au ×2 at 0.5000 0.0000 0.0000
Au ×1 at 0.0000 0.0000 0.0000
Volume 657.7 Å³ per formula unit, formation energy -748 kJ/mol

### MnAu4
Space group I4/m (No. 87), 10 atoms in the conventional cell
Cell: a = 6.415 Å, c = 3.999 Å
Mn ×2 at 0.0000 0.0000 0.0000
Au ×8 at 0.3984 0.7973 0.0000
Volume 82.3 Å³ per formula unit, formation energy -88 kJ/mol

### MnPd2Au
Space group Fm-3m (No. 225), 16 atoms in the conventional cell
Cell: a = 6.261 Å
Mn ×4 at 0.5000 0.5000 0.0000
Pd ×8 at 0.7500 0.2500 0.7500
Au ×4 at 0.5000 0.0000 0.0000
Volume 61.3 Å³ per formula unit, formation energy -137 kJ/mol

### Y3MnAu5
Space group R-3 (No. 148), 54 atoms in the conventional cell
Cell: a = 8.402 Å, c = 18.121 Å
Y ×18 at 0.6563 0.6130 0.2334
Mn ×6 at 0.3333 0.6667 0.3206
Au ×3 at 0.0000 0.0000 0.0000
Au ×3 at 0.3333 0.6667 0.1667
Au ×6 at 0.3333 0.6667 0.4676
Au ×18 at 0.6725 0.9537 0.2714
Volume 184.6 Å³ per formula unit, formation energy -651 kJ/mol

### YMnAu2
Space group Amm2 (No. 38), 8 atoms in the conventional cell
Cell: a = 4.424 Å, b = 3.543 Å, c = 10.477 Å
Y ×2 at 0.0000 0.0000 0.5229
Mn ×2 at 0.5000 0.5000 0.7313
Au ×2 at 0.0000 0.0000 0.7911
Au ×2 at 0.5000 0.5000 0.4563
Volume 82.1 Å³ per formula unit, formation energy -188 kJ/mol